Crystal structures (computed, machine-learned potential, ±0.7 kcal/mol per atom)

Ba2DyBiO6
Space group Fm-3m (No. 225), 40 atoms in the conventional cell
Cell: a = 8.563 Å
Ba ×8 at 0.2500 0.2500 0.7500
Dy ×4 at 0.5000 0.5000 0.0000
Bi ×4 at 0.5000 0.5000 0.5000
O ×24 at 0.0000 0.7421 0.0000
Volume 157.0 Å³ per formula unit, formation energy -628 kcal/mol
Same arrangement of atoms: Cs2NaTlF6, K2InAsBr6, K2HgMnF6, K2TlAgCl6

ZnBO3
Space group C2 (No. 5), 10 atoms in the conventional cell
Cell: a = 5.147 Å, b = 4.690 Å, c = 4.895 Å, β = 116.12 °
Zn ×2 at 0.5000 0.3137 0.0000
B ×2 at 0.0000 0.4371 0.5000
O ×2 at 0.0000 0.1429 0.5000
O ×4 at 0.1487 0.5533 0.7807
Volume 53.0 Å³ per formula unit, formation energy -202 kcal/mol

SiO2
Space group Pcca (No. 54), 24 atoms in the conventional cell
Cell: a = 6.936 Å, b = 4.661 Å, c = 9.665 Å
Si ×8 at 0.4249 0.2732 0.1029
O ×4 at 0.5000 0.5000 0.5000
O ×4 at 0.5000 0.8419 0.7500
O ×4 at 0.0000 0.0000 0.5000
O ×4 at 0.7500 0.5000 0.8380
Volume 39.1 Å³ per formula unit, formation energy -171 kcal/mol